Relaxed crystal structures (calculated, machine-learned potential, ±0.07 eV/atom)

TiCrP
Space group P-62m (No. 189), 9 atoms in the conventional cell
Cell: a = 6.397 Å, c = 3.255 Å
Ti ×3 at 0.4051 0.4051 0.0000; neighbours 5 P at 2.54–2.59 Å, 6 Cr at 2.72–2.79 Å, 6 Ti at 3.26–3.37 Å
Cr ×3 at 0.0000 0.2542 0.5000; neighbours 4 P at 2.30–2.43 Å, 6 Ti at 2.72–2.79 Å, 4 Cr at 2.82–3.26 Å
P ×2 at 0.6667 0.3333 0.5000; neighbours 3 Cr at 2.43 Å, 6 Ti at 2.54 Å
P ×1 at 0.0000 0.0000 0.0000; neighbours 6 Cr at 2.30 Å, 3 Ti at 2.59 Å
Volume 38.5 Å³ per formula unit, formation energy -0.980 eV/atom
Same arrangement of atoms: NbMnGe

TiCr2P3
Space group Pm (No. 6), 24 atoms in the conventional cell
Cell: a = 5.542 Å, b = 3.161 Å, c = 18.248 Å, β = 90.13 °
Ti ×1 at 0.4947 0.5000 0.7691; neighbours 6 P at 2.39–2.63 Å, 4 Ti at 2.86–3.16 Å, 2 Cr at 2.91 Å
Ti ×1 at 0.4905 0.5000 0.4338; neighbours 6 P at 2.40–2.57 Å, 4 Cr at 2.79–2.91 Å, 2 Ti at 3.16 Å
Ti ×1 at 0.4918 0.5000 0.1032; neighbours 6 P at 2.39–2.57 Å, 4 Cr at 2.79–2.91 Å, 2 Ti at 3.16 Å
Ti ×1 at 0.9948 0.5000 0.7303; neighbours 6 P at 2.41–2.63 Å, 4 Ti at 2.86–3.16 Å, 2 Cr at 2.86 Å
Cr ×1 at 0.0007 0.5000 0.3964; neighbours 6 P at 2.33–2.51 Å, 2 Ti at 2.80–2.91 Å, 4 Cr at 2.81–3.16 Å
Cr ×1 at 0.0022 0.5000 0.0666; neighbours 6 P at 2.32–2.51 Å, 2 Ti at 2.79–2.91 Å, 4 Cr at 2.83–3.16 Å
Cr ×1 at 0.5100 0.0000 0.9028; neighbours 6 P at 2.33–2.49 Å, 4 Cr at 2.83–3.16 Å, 2 Ti at 2.91 Å
Cr ×1 at 0.5056 0.0000 0.5595; neighbours 6 P at 2.33–2.43 Å, 2 Ti at 2.79 Å, 4 Cr at 2.86–3.16 Å
Cr ×1 at 0.5086 0.0000 0.2307; neighbours 6 P at 2.35–2.51 Å, 2 Ti at 2.81 Å, 4 Cr at 2.85–3.16 Å
Cr ×1 at 0.0079 0.0000 0.9377; neighbours 6 P at 2.27–2.41 Å, 6 Cr at 2.83–3.16 Å
Cr ×1 at 0.0064 0.0000 0.5997; neighbours 6 P at 2.30–2.38 Å, 2 Ti at 2.86 Å, 4 Cr at 2.86–3.16 Å
Cr ×1 at 0.0080 0.0000 0.2690; neighbours 6 P at 2.27–2.38 Å, 6 Cr at 2.81–3.16 Å
P ×1 at 0.2939 0.5000 0.9759; neighbours 5 Cr at 2.32–2.39 Å, 1 Ti at 2.57 Å
P ×1 at 0.3028 0.5000 0.6372; neighbours 4 Cr at 2.38–2.40 Å, 2 Ti at 2.41–2.63 Å
P ×1 at 0.2969 0.5000 0.3059; neighbours 5 Cr at 2.33–2.40 Å, 1 Ti at 2.57 Å
P ×1 at 0.8003 0.5000 0.8619; neighbours 4 Cr at 2.38–2.39 Å, 2 Ti at 2.39–2.63 Å
P ×1 at 0.8129 0.5000 0.5217; neighbours 5 Cr at 2.38–2.51 Å, 1 Ti at 2.40 Å
P ×1 at 0.8124 0.5000 0.1914; neighbours 5 Cr at 2.38–2.51 Å, 1 Ti at 2.39 Å
P ×1 at 0.6890 0.0000 0.6808; neighbours 2 Cr at 2.30–2.43 Å, 4 Ti at 2.49–2.50 Å
P ×1 at 0.7102 0.0000 0.3540; neighbours 4 Cr at 2.27–2.51 Å, 2 Ti at 2.47 Å
P ×1 at 0.7137 0.0000 0.0243; neighbours 4 Cr at 2.27–2.49 Å, 2 Ti at 2.47 Å
P ×1 at 0.1935 0.0000 0.8183; neighbours 2 Cr at 2.33–2.41 Å, 4 Ti at 2.47–2.51 Å
P ×1 at 0.1749 0.0000 0.4801; neighbours 4 Cr at 2.33–2.40 Å, 2 Ti at 2.51 Å
P ×1 at 0.1783 0.0000 0.1497; neighbours 4 Cr at 2.35–2.40 Å, 2 Ti at 2.50 Å
Volume 79.9 Å³ per formula unit, formation energy -0.724 eV/atom

UCr5P3
Space group P2_1/m (No. 11), 18 atoms in the conventional cell
Cell: a = 6.978 Å, b = 3.665 Å, c = 9.597 Å, β = 99.85 °
U ×2 at 0.8109 0.7500 0.2195; neighbours 6 P at 2.81–2.88 Å, 12 Cr at 3.04–3.57 Å, 2 U at 3.66 Å
Cr ×2 at 0.3190 0.7500 0.2765; neighbours 5 P at 2.47–2.52 Å, 8 Cr at 2.66–2.91 Å, 2 U at 3.49–3.57 Å
Cr ×2 at 0.1347 0.7500 0.5075; neighbours 4 P at 2.39–2.43 Å, 6 Cr at 2.52–3.39 Å, 3 U at 3.17–3.26 Å
Cr ×2 at 0.5391 0.7500 0.9187; neighbours 4 P at 2.33–2.38 Å, 5 Cr at 2.53–2.91 Å, 3 U at 3.16 Å
Cr ×2 at 0.9165 0.7500 0.9068; neighbours 4 P at 2.34–2.36 Å, 5 Cr at 2.66–2.86 Å, 3 U at 3.04–3.21 Å
Cr ×2 at 0.6162 0.7500 0.4904; neighbours 4 P at 2.34–2.41 Å, 8 Cr at 2.47–3.39 Å, 1 U at 3.13 Å
P ×2 at 0.4348 0.7500 0.6749; neighbours 7 Cr at 2.33–2.50 Å, 2 U at 2.81 Å
P ×2 at 0.2471 0.7500 0.0152; neighbours 7 Cr at 2.35–2.47 Å, 2 U at 2.88 Å
P ×2 at 0.8984 0.7500 0.6613; neighbours 7 Cr at 2.34–2.52 Å, 2 U at 2.83 Å
Volume 120.9 Å³ per formula unit, formation energy -0.591 eV/atom

UCr6P4
Space group P-6m2 (No. 187), 11 atoms in the conventional cell
Cell: a = 7.037 Å, c = 3.367 Å
U ×1 at 0.3333 0.6667 0.0000; neighbours 6 P at 2.82 Å, 12 Cr at 2.98–3.55 Å, 2 U at 3.37 Å
Cr ×3 at 0.1320 0.2639 0.5000; neighbours 4 P at 2.33–2.37 Å, 8 Cr at 2.76–3.37 Å, 2 U at 2.98 Å
Cr ×3 at 0.4082 0.2041 0.0000; neighbours 5 P at 2.39–2.49 Å, 8 Cr at 2.73–3.37 Å, 2 U at 3.55 Å
P ×1 at 0.0000 0.0000 0.0000; neighbours 9 Cr at 2.33–2.49 Å
P ×3 at 0.5192 0.4808 0.5000; neighbours 6 Cr at 2.37–2.39 Å, 2 U at 2.82 Å
Volume 144.4 Å³ per formula unit, formation energy -0.596 eV/atom

CrWP2
Space group Pmc2_1 (No. 26), 8 atoms in the conventional cell
Cell: a = 3.156 Å, b = 6.112 Å, c = 5.540 Å
Cr ×2 at 0.0000 0.4367 0.4887; neighbours 6 P at 2.33–2.41 Å, 2 W at 2.81 Å, 4 Cr at 2.88–3.16 Å
P ×2 at 0.0000 0.7996 0.3179; neighbours 2 Cr at 2.33–2.41 Å, 4 W at 2.46–2.50 Å
P ×2 at 0.5000 0.6701 0.6865; neighbours 4 Cr at 2.39 Å, 2 W at 2.44–2.56 Å
W ×2 at 0.5000 0.0569 0.5069; neighbours 6 P at 2.44–2.56 Å, 2 Cr at 2.81 Å, 4 W at 2.86–3.16 Å
Volume 53.4 Å³ per formula unit, formation energy -0.469 eV/atom

CrW3P8
Space group Cm (No. 8), 24 atoms in the conventional cell
Cell: a = 8.435 Å, b = 3.135 Å, c = 12.861 Å, β = 95.24 °
Cr ×2 at 0.4442 0.0000 0.6043; neighbours 8 P at 2.35–2.53 Å, 1 W at 2.85 Å, 2 Cr at 3.13 Å
P ×2 at 0.1503 0.0000 0.5537; neighbours 3 Cr at 2.47–2.50 Å, 2 W at 2.57 Å
P ×2 at 0.1510 0.5000 0.0501; neighbours 5 W at 2.48–2.63 Å
P ×2 at 0.3484 0.0000 0.9453; neighbours 5 W at 2.48–2.64 Å
P ×2 at 0.3505 0.5000 0.4567; neighbours 3 W at 2.49–2.51 Å, 2 Cr at 2.53 Å
P ×2 at 0.3756 0.5000 0.7304; neighbours 1 P at 2.19 Å, 2 Cr at 2.37 Å, 1 W at 2.47 Å
P ×2 at 0.3756 0.0000 0.2403; neighbours 1 P at 2.16 Å, 3 W at 2.47 Å
P ×2 at 0.1223 0.5000 0.7554; neighbours 1 P at 2.19 Å, 1 Cr at 2.35 Å, 2 W at 2.47 Å
P ×2 at 0.1260 0.0000 0.2648; neighbours 1 P at 2.16 Å, 3 W at 2.46 Å
W ×2 at 0.4453 0.5000 0.1035; neighbours 8 P at 2.46–2.64 Å, 3 W at 2.93–3.13 Å
W ×2 at 0.0542 0.0000 0.8933; neighbours 8 P at 2.47–2.63 Å, 3 W at 2.93–3.13 Å
W ×2 at 0.0565 0.5000 0.4022; neighbours 8 P at 2.47–2.57 Å, 1 Cr at 2.85 Å, 2 W at 3.13 Å
Volume 169.3 Å³ per formula unit, formation energy -0.392 eV/atom